## Crystal structures (calculated, machine-learned potential, ±5 kJ/mol per atom)

### TlEuW2O8
Space group C2/c (No. 15), 48 atoms in the conventional cell
Cell: a = 10.685 Å, b = 10.539 Å, c = 7.534 Å, β = 130.51 °
Eu ×4 at 0.0000 0.7717 0.2500; neighbours 8 O at 2.31–2.68 Å
Tl ×4 at 0.0000 0.2066 0.2500; neighbours 8 O at 2.79–3.00 Å
W ×8 at 0.8051 0.5016 0.2665; neighbours 6 O at 1.78–2.28 Å
O ×8 at 0.8117 0.4281 0.0586; neighbours 2 W at 1.79–2.28 Å, 2 Tl at 2.79–2.91 Å
O ×8 at 0.2692 0.6581 0.3687; neighbours 1 W at 1.83 Å, 2 Eu at 2.38–2.68 Å
O ×8 at 0.0251 0.6068 0.4739; neighbours 2 W at 1.95–2.10 Å, 1 Eu at 2.31 Å, 1 Tl at 3.00 Å
O ×8 at 0.6282 0.4227 0.1885; neighbours 1 W at 1.78 Å, 1 Eu at 2.33 Å, 1 Tl at 2.96 Å
Volume 161.3 Å³ per formula unit, formation energy -2815 kJ/mol

### Hf2Ge
Space group I4/mcm (No. 140), 12 atoms in the conventional cell
Cell: a = 6.584 Å, c = 5.281 Å
Hf ×8 at 0.6556 0.8444 0.5000; neighbours 4 Ge at 2.82 Å, 11 Hf at 2.90–3.52 Å
Ge ×4 at 0.5000 0.5000 0.7500; neighbours 2 Ge at 2.64 Å, 8 Hf at 2.82 Å
Volume 57.2 Å³ per formula unit, formation energy -220 kJ/mol

### Nd2GeO5
Space group P2_1/c (No. 14), 32 atoms in the conventional cell
Cell: a = 9.394 Å, b = 7.216 Å, c = 6.947 Å, β = 106.26 °
Nd ×4 at 0.1269 0.3650 0.9402; neighbours 8 O at 2.33–2.66 Å
Nd ×4 at 0.5208 0.8716 0.7332; neighbours 7 O at 2.30–2.58 Å
Ge ×4 at 0.1982 0.9124 0.9720; neighbours 4 O at 1.71–1.78 Å
O ×4 at 0.2135 0.0843 0.1610; neighbours 1 Ge at 1.78 Å, 3 Nd at 2.33–2.53 Å
O ×4 at 0.1085 0.0530 0.7701; neighbours 1 Ge at 1.75 Å, 3 Nd at 2.42–2.66 Å
O ×4 at 0.3887 0.8689 0.0046; neighbours 1 Ge at 1.77 Å, 3 Nd at 2.44–2.58 Å
O ×4 at 0.1099 0.7111 0.0002; neighbours 1 Ge at 1.71 Å, 2 Nd at 2.44–2.54 Å
O ×4 at 0.3892 0.1178 0.5605; neighbours 4 Nd at 2.30–2.42 Å
Volume 113.0 Å³ per formula unit, formation energy -2477 kJ/mol

### Na4H10TeSe2O16
Space group P2_1 (No. 4), 66 atoms in the conventional cell
Cell: a = 6.500 Å, b = 12.055 Å, c = 10.225 Å, β = 100.95 °
Na ×2 at 0.8227 0.2731 0.5670; neighbours 5 O at 2.19–2.91 Å
Na ×2 at 0.8855 0.8116 0.9264; neighbours 6 O at 2.30–2.78 Å
Na ×2 at 0.2981 0.0326 0.6103; neighbours 5 O at 2.33–2.53 Å
Na ×2 at 0.5642 0.4701 0.0479; neighbours 6 O at 2.34–2.46 Å
Te ×2 at 0.2137 0.0156 0.2403; neighbours 4 O at 1.81–2.08 Å
H ×2 at 0.6308 0.8489 0.6946; neighbours 1 O at 0.98 Å
H ×2 at 0.0979 0.5678 0.3450; neighbours 1 O at 0.97 Å
H ×2 at 0.9695 0.4815 0.9910; neighbours 1 O at 0.98 Å
H ×2 at 0.2011 0.5709 0.1445; neighbours 1 O at 0.98 Å
H ×2 at 0.8713 0.9177 0.5592; neighbours 1 O at 0.98 Å
H ×2 at 0.8680 0.0142 0.4537; neighbours 1 O at 0.97 Å
H ×2 at 0.4946 0.1177 0.4017; neighbours 1 O at 0.98 Å
H ×2 at 0.0327 0.1370 0.7654; neighbours 1 O at 0.98 Å
H ×2 at 0.2211 0.5915 0.9965; neighbours 1 O at 0.98 Å
H ×2 at 0.7505 0.7576 0.6372; neighbours 1 O at 0.98 Å
Se ×2 at 0.4454 0.2482 0.8359; neighbours 3 O at 1.63–2.03 Å
Se ×2 at 0.2676 0.7426 0.7518; neighbours 4 O at 1.70–1.89 Å
O ×2 at 0.7494 0.1571 0.3833; neighbours 1 Se at 1.71 Å, 1 Na at 2.32 Å
O ×2 at 0.3261 0.8879 0.3138; neighbours 1 Te at 1.81 Å, 1 Na at 2.19 Å
O ×2 at 0.5461 0.5724 0.8382; neighbours 1 O at 1.46 Å, 1 Te at 2.01 Å, 1 Na at 2.46 Å
O ×2 at 0.6550 0.8334 0.0698; neighbours 1 Se at 1.63 Å, 2 Na at 2.30–2.35 Å
O ×2 at 0.9563 0.9751 0.5269; neighbours 2 H at 0.97 Å, 1 Na at 2.33 Å
O ×2 at 0.8254 0.2020 0.1107; neighbours 1 Se at 1.70 Å, 1 Na at 2.39 Å
O ×2 at 0.6084 0.3695 0.2549; neighbours 1 Se at 1.74 Å, 2 Na at 2.41 Å
O ×2 at 0.2280 0.5334 0.0648; neighbours 2 H at 0.98 Å, 2 Na at 2.35–2.78 Å
O ×2 at 0.2652 0.3121 0.6689; neighbours 1 O at 1.30 Å, 1 Se at 2.03 Å, 1 Na at 2.91 Å
O ×2 at 0.5413 0.6929 0.8255; neighbours 1 O at 1.46 Å, 1 Se at 1.89 Å, 1 Na at 2.69 Å
O ×2 at 0.6898 0.6307 0.1768; neighbours 1 Se at 1.66 Å, 2 Na at 2.40–2.46 Å
O ×2 at 0.8875 0.1250 0.7196; neighbours 2 H at 0.97 Å, 1 Na at 2.36 Å
O ×2 at 0.7688 0.8328 0.6731; neighbours 2 H at 0.98 Å, 1 Na at 2.57 Å
O ×2 at 0.3477 0.1042 0.4073; neighbours 1 H at 0.98 Å, 1 Te at 2.06 Å, 1 Na at 2.33 Å
O ×2 at 0.1844 0.2339 0.5875; neighbours 1 O at 1.30 Å, 2 Na at 2.37–2.53 Å
O ×2 at 0.1493 0.9382 0.0550; neighbours 1 H at 0.98 Å, 1 Te at 2.08 Å, 2 Na at 2.34–2.48 Å
Volume 393.3 Å³ per formula unit, formation energy -3383 kJ/mol

### Na10Sc8Si5S7O48
Space group P1 (No. 1), 234 atoms in the conventional cell
Cell: a = 8.912 Å, b = 15.489 Å, c = 22.157 Å, α = 89.99 °, β = 89.92 °, γ = 89.96 °
Na: neighbours 4 to 8 O at 2.23–3.04 Å
Sc: neighbours 6 O at 1.91–2.33 Å
Si: neighbours 4 O at 1.61–1.66 Å
S: neighbours 4 O at 1.44–1.49 Å
O: neighbours 0 to 1 S at 1.44–1.49 Å, 1 Sc at 1.91–2.33 Å, 0 to 3 Na at 2.23–3.04 Å, 0 to 1 Si at 1.61–1.66 Å
Volume 1019.5 Å³ per formula unit, formation energy -20165 kJ/mol

### DyCrO4
Space group Fddd (No. 70), 48 atoms in the conventional cell, origin choice 2
Cell: a = 6.242 Å, b = 9.919 Å, c = 10.182 Å
Dy ×8 at 0.3750 0.3750 0.3750; neighbours 8 O at 2.30–2.40 Å
Cr ×8 at 0.8750 0.3750 0.3750; neighbours 4 O at 1.70 Å
O ×32 at 0.3009 0.2217 0.2112; neighbours 1 Cr at 1.70 Å, 2 Dy at 2.30–2.40 Å
Volume 78.8 Å³ per formula unit, formation energy -1591 kJ/mol

### SrTaO3
Space group Pm-3m (No. 221), 5 atoms in the conventional cell
Cell: a = 4.019 Å
Sr ×1 at 0.0000 0.0000 0.0000; neighbours 12 O at 2.84 Å
Ta ×1 at 0.5000 0.5000 0.5000; neighbours 6 O at 2.01 Å
O ×3 at 0.5000 0.5000 0.0000; neighbours 2 Ta at 2.01 Å, 4 Sr at 2.84 Å
Volume 64.9 Å³ per formula unit, formation energy -1517 kJ/mol

### FeSe3O8
Space group P2_1/c (No. 14), 48 atoms in the conventional cell
Cell: a = 7.394 Å, b = 12.674 Å, c = 10.270 Å, β = 133.74 °
Fe ×4 at 0.6441 0.1782 0.4295; neighbours 6 O at 1.96–2.07 Å
Se ×4 at 0.4954 0.3650 0.5506; neighbours 3 O at 1.67–1.79 Å
Se ×4 at 0.1712 0.1950 0.5395; neighbours 3 O at 1.66–1.80 Å
Se ×4 at 0.8482 0.0025 0.7479; neighbours 3 O at 1.63–1.67 Å
O ×4 at 0.6109 0.4050 0.7510; neighbours 1 Se at 1.67 Å, 1 Fe at 1.98 Å
O ×4 at 0.6624 0.2553 0.6065; neighbours 1 Se at 1.68 Å, 1 Fe at 1.98 Å
O ×4 at 0.2012 0.3088 0.4513; neighbours 2 Se at 1.79 Å
O ×4 at 0.4321 0.2043 0.7583; neighbours 1 Se at 1.67 Å, 1 Fe at 1.99 Å
O ×4 at 0.9530 0.2471 0.5259; neighbours 1 Se at 1.66 Å, 1 Fe at 1.96 Å
O ×4 at 0.6571 0.8994 0.6368; neighbours 1 Se at 1.67 Å, 1 Fe at 2.07 Å
O ×4 at 0.8597 0.0584 0.6068; neighbours 1 Se at 1.67 Å, 1 Fe at 2.04 Å
O ×4 at 0.1295 0.9649 0.9271; neighbours 1 Se at 1.63 Å
Volume 173.8 Å³ per formula unit, formation energy -1044 kJ/mol